Crystal structures (computed, ±5 kJ/mol per atom)

CuMn10N8
Space group C2/m (No. 12), 38 atoms in the conventional cell
Cell: a = 14.939 Å, b = 4.045 Å, c = 6.560 Å, β = 105.48 °
Mn ×4; neighbours 3 N at 1.95–2.09 Å
Mn ×4; neighbours 5 N at 2.02–2.20 Å
Mn ×4; neighbours 5 N at 2.01–2.10 Å
Mn ×4; neighbours 5 N at 2.00–2.12 Å
Mn ×4; neighbours 4 N at 1.99–2.03 Å
Cu ×2; neighbours 4 N at 2.11–2.26 Å
N ×4; neighbours 6 Mn at 1.99–2.20 Å
N ×4; neighbours 6 Mn at 2.02–2.09 Å
N ×4; neighbours 5 Mn at 1.95–2.10 Å, 1 Cu at 2.26 Å
N ×4; neighbours 5 Mn at 2.01–2.12 Å, 1 Cu at 2.11 Å
Volume 191.0 Å³ per formula unit, formation energy -504 kJ/mol

CuMn2N2
Space group I4/mmm (No. 139), 10 atoms in the conventional cell
Cell: a = 2.886 Å, c = 12.356 Å
Mn ×4; neighbours 5 N at 2.04–2.27 Å
Cu ×2; neighbours 2 N at 1.93 Å
N ×4; neighbours 1 Cu at 1.93 Å, 5 Mn at 2.04–2.27 Å
Volume 51.5 Å³ per formula unit, formation energy -106 kJ/mol
Same arrangement of atoms: Co2CuN2, CoNi2N2, NiFe2N2, Mn2FeN2

NaCuMnSe2
Space group P3m1 (No. 156), 5 atoms in the conventional cell
Cell: a = 4.111 Å, c = 7.117 Å
Na ×1; neighbours 6 Se at 2.93–3.07 Å
Mn ×1; neighbours 4 Se at 2.49–2.56 Å
Cu ×1; neighbours 4 Se at 2.49–2.70 Å
Se ×1; neighbours 3 Mn at 2.56 Å, 1 Cu at 2.70 Å, 3 Na at 3.07 Å
Se ×1; neighbours 3 Cu at 2.49 Å, 1 Mn at 2.49 Å, 3 Na at 2.93 Å
Volume 104.2 Å³ per formula unit, formation energy -435 kJ/mol
Same arrangement of atoms: Th2AsNO, NaCuFeS2, Th2PNO

Sr2CuNd2MnO8
Space group P4/mmm (No. 123), 14 atoms in the conventional cell
Cell: a = 3.770 Å, c = 12.569 Å
Sr ×2; neighbours 9 O at 2.45–2.72 Å
Nd ×2; neighbours 9 O at 2.19–2.68 Å
Mn ×1; neighbours 6 O at 1.89–2.34 Å
Cu ×1; neighbours 6 O at 1.89–2.02 Å
O ×2; neighbours 1 Nd at 2.19 Å, 1 Mn at 2.34 Å, 4 Sr at 2.72 Å
O ×2; neighbours 1 Cu at 2.02 Å, 1 Sr at 2.45 Å, 4 Nd at 2.68 Å
O ×2; neighbours 2 Mn at 1.89 Å, 4 Sr at 2.62 Å
O ×2; neighbours 2 Cu at 1.89 Å, 4 Nd at 2.57 Å
Volume 178.7 Å³ per formula unit, formation energy -3729 kJ/mol
Same arrangement of atoms: Sr2CuPr2MnO8

Nd2Mn2CuSi3
Space group Amm2 (No. 38), 16 atoms in the conventional cell
Cell: a = 4.004 Å, b = 4.123 Å, c = 18.063 Å
Nd ×2; neighbours 10 Si at 3.09–3.16 Å, 4 Mn at 3.39–3.45 Å, 6 Nd at 4.00–4.12 Å
Nd ×2; neighbours 6 Si at 3.07–3.12 Å, 4 Cu at 3.13 Å, 4 Mn at 3.43–3.49 Å, 6 Nd at 4.00–4.12 Å
Mn ×2; neighbours 2 Si at 2.51 Å, 2 Cu at 2.59 Å, 4 Mn at 2.87 Å, 4 Nd at 3.43 Å
Mn ×2; neighbours 2 Si at 2.54 Å, 2 Cu at 2.56 Å, 4 Mn at 2.87 Å, 4 Nd at 3.39–3.49 Å
Cu ×2; neighbours 1 Si at 2.31 Å, 4 Mn at 2.56–2.59 Å, 4 Nd at 3.13 Å
Si ×2; neighbours 1 Cu at 2.31 Å, 2 Si at 2.37 Å, 6 Nd at 3.07–3.16 Å
Si ×2; neighbours 3 Si at 2.37 Å, 6 Nd at 3.09–3.12 Å
Si ×2; neighbours 1 Si at 2.37 Å, 4 Mn at 2.51–2.54 Å, 4 Nd at 3.13 Å
Volume 149.1 Å³ per formula unit, formation energy -385 kJ/mol

Mn2NiCuSb2
Space group R3m (No. 160), 18 atoms in the conventional cell
Cell: a = 4.237 Å, c = 20.771 Å
Mn ×3; neighbours 1 Ni at 2.53 Å, 3 Cu at 2.61 Å, 6 Sb at 2.99–3.06 Å
Mn ×3; neighbours 3 Ni at 2.58 Å, 1 Cu at 2.65 Å, 6 Sb at 2.94–3.00 Å
Cu ×3; neighbours 4 Sb at 2.61–2.64 Å, 4 Mn at 2.61–2.65 Å
Ni ×3; neighbours 4 Mn at 2.53–2.58 Å, 4 Sb at 2.56–2.58 Å
Sb ×3; neighbours 3 Ni at 2.58 Å, 1 Cu at 2.64 Å, 6 Mn at 2.94–2.99 Å
Sb ×3; neighbours 1 Ni at 2.56 Å, 3 Cu at 2.61 Å, 6 Mn at 3.00–3.06 Å
Volume 107.6 Å³ per formula unit, formation energy -147 kJ/mol
Same arrangement of atoms: Mn2PdCuSb2, Mn2PtCuSb2, Mn2NiPtSb2, Ti2FeNiSb2